## Relaxed crystal structures (calculated, ±0.03 eV per atom)

### Li8MnFe3O12
Space group P2 (No. 3), 24 atoms in the conventional cell
Cell: a = 4.808 Å, b = 8.366 Å, c = 4.870 Å, β = 91.74 °
Li ×1 at 0.5000 0.5832 0.0000; neighbours 6 O at 2.03–2.08 Å
Li ×1 at 0.5000 0.2667 0.0000; neighbours 6 O at 2.06–2.10 Å
Li ×1 at 0.5000 0.9355 0.5000; neighbours 6 O at 2.04–2.05 Å
Li ×1 at 0.5000 0.2438 0.5000; neighbours 6 O at 2.05–2.15 Å
Li ×1 at 0.0000 0.7455 0.0000; neighbours 6 O at 2.06–2.09 Å
Li ×1 at 0.0000 0.4291 0.0000; neighbours 6 O at 2.03–2.08 Å
Li ×1 at 0.0000 0.0819 0.5000; neighbours 6 O at 2.04–2.09 Å
Li ×1 at 0.0000 0.7699 0.5000; neighbours 6 O at 2.06–2.15 Å
Mn ×1 at 0.0000 0.0971 0.0000; neighbours 6 O at 1.89–1.93 Å
Fe ×1 at 0.5000 0.9164 0.0000; neighbours 6 O at 1.87–1.91 Å
Fe ×1 at 0.5000 0.6025 0.5000; neighbours 6 O at 1.84–2.02 Å
Fe ×1 at 0.0000 0.4117 0.5000; neighbours 6 O at 1.83–2.03 Å
O ×2 at 0.8472 0.2516 0.7545; neighbours 1 Mn at 1.89 Å, 1 Fe at 1.98 Å, 4 Li at 2.03–2.09 Å
O ×2 at 0.8168 0.9320 0.7867; neighbours 1 Fe at 1.87 Å, 1 Mn at 1.93 Å, 4 Li at 2.04–2.15 Å
O ×2 at 0.8166 0.5866 0.7189; neighbours 2 Fe at 1.84–2.03 Å, 4 Li at 2.08 Å
O ×2 at 0.6843 0.4287 0.2815; neighbours 2 Fe at 1.83–2.02 Å, 4 Li at 2.06–2.10 Å
O ×2 at 0.6797 0.0799 0.2153; neighbours 1 Mn at 1.89 Å, 1 Fe at 1.91 Å, 4 Li at 2.04–2.15 Å
O ×2 at 0.6506 0.7628 0.2438; neighbours 2 Fe at 1.88–1.98 Å, 4 Li at 2.03–2.09 Å
Volume 195.8 Å³ per formula unit, formation energy −45.20 eV per formula unit

### CeSe2
Space group C2/m (No. 12), 18 atoms in the conventional cell
Cell: a = 9.060 Å, b = 5.043 Å, c = 11.191 Å, β = 100.96 °
Ce ×4 at 0.7545 0.5000 0.1866; neighbours 8 Se at 2.89–3.95 Å
Ce ×2 at 0.0000 0.0000 0.5000; neighbours 8 Se at 2.93–3.07 Å
Se ×4 at 0.9439 0.0000 0.2332; neighbours 4 Ce at 2.93–3.04 Å
Se ×4 at 0.8729 0.5000 0.9479; neighbours 1 Se at 2.38 Å, 4 Ce at 3.05–3.95 Å
Se ×4 at 0.6788 0.0000 0.5506; neighbours 4 Ce at 2.89–3.07 Å
Volume 83.7 Å³ per formula unit, formation energy −5.37 eV per formula unit

## Relaxed crystal structures (±5 kJ/mol per atom)

### TbAl4
Space group Imma (No. 74), 20 atoms in the conventional cell
Cell: a = 4.403 Å, b = 6.247 Å, c = 13.647 Å
Tb ×4 at 0.5000 0.7500 0.8868; neighbours 13 Al at 3.06–3.13 Å, 6 Tb at 4.33–4.40 Å
Al ×4 at 0.0000 0.0000 0.0000; neighbours 2 Al at 2.71 Å, 4 Tb at 3.11 Å
Al ×4 at 0.0000 0.2500 0.6120; neighbours 6 Al at 2.84–2.92 Å, 3 Tb at 3.07–3.12 Å
Al ×8 at 0.5000 0.4660 0.6981; neighbours 7 Al at 2.62–2.92 Å, 3 Tb at 3.06–3.13 Å
Volume 93.8 Å³ per formula unit, formation energy -185 kJ/mol

---

### InGa2Cl7
Space group Pna2_1 (No. 33), 40 atoms in the conventional cell
Cell: a = 11.704 Å, b = 8.792 Å, c = 10.616 Å
In ×4 at 0.3875 0.6312 0.3801; neighbours 5 Cl at 3.13–3.35 Å
Ga ×4 at 0.1095 0.6204 0.7423; neighbours 4 Cl at 2.14–2.31 Å
Ga ×4 at 0.8215 0.9263 0.9997; neighbours 4 Cl at 2.14–2.29 Å
Cl ×4 at 0.2572 0.2476 0.3640; neighbours 2 Ga at 2.29–2.31 Å
Cl ×4 at 0.0036 0.8071 0.6823; neighbours 1 Ga at 2.15 Å
Cl ×4 at 0.1638 0.8692 0.3866; neighbours 1 Ga at 2.17 Å, 2 In at 3.23–3.35 Å
Cl ×4 at 0.2048 0.5532 0.1545; neighbours 1 Ga at 2.14 Å, 1 In at 3.28 Å
Cl ×4 at 0.7065 0.9894 0.5973; neighbours 1 Ga at 2.14 Å, 1 In at 3.31 Å
Cl ×4 at 0.0236 0.4672 0.8691; neighbours 1 Ga at 2.15 Å, 1 In at 3.13 Å
Cl ×4 at 0.4839 0.6691 0.0513; neighbours 1 Ga at 2.15 Å
Volume 273.1 Å³ per formula unit, formation energy -1286 kJ/mol

---

### Na5H29I2O24
Space group P1 (No. 1), 60 atoms in the conventional cell
Cell: a = 8.562 Å, b = 8.681 Å, c = 9.116 Å, α = 83.66 °, β = 75.58 °, γ = 62.85 °
Na ×1 at 0.6120 0.2469 0.8993; neighbours 6 O at 2.27–2.88 Å
Na ×1 at 0.3703 0.7449 0.1276; neighbours 6 O at 2.29–2.73 Å
Na ×1 at 0.9977 0.9983 0.0012; neighbours 6 O at 2.32–2.47 Å
Na ×1 at 0.3594 0.2681 0.6282; neighbours 6 O at 2.30–2.66 Å
Na ×1 at 0.6476 0.7244 0.3654; neighbours 6 O at 2.31–2.66 Å
H ×1 at 0.7494 0.5002 0.5605; neighbours 1 O at 0.99 Å
H ×1 at 0.2514 0.4978 0.4397; neighbours 1 O at 0.99 Å
H ×1 at 0.5047 0.5378 0.9541; neighbours 1 O at 1.00 Å
H ×1 at 0.4339 0.4012 0.1761; neighbours 1 O at 0.96 Å
H ×1 at 0.5836 0.6251 0.8068; neighbours 1 O at 0.97 Å
H ×1 at 0.9360 0.3222 0.7985; neighbours 1 O at 0.97 Å
H ×1 at 0.0601 0.6726 0.1991; neighbours 1 O at 0.97 Å
H ×1 at 0.8312 0.3887 0.9598; neighbours 1 O at 0.97 Å
H ×1 at 0.1728 0.6019 0.0413; neighbours 1 O at 0.97 Å
H ×1 at 0.1644 0.5237 0.8258; neighbours 1 O at 0.98 Å
H ×1 at 0.8344 0.4717 0.1725; neighbours 1 O at 0.97 Å
H ×1 at 0.3467 0.5203 0.8208; neighbours 1 O at 0.98 Å
H ×1 at 0.6484 0.4913 0.1512; neighbours 1 O at 1.01 Å
H ×1 at 0.7968 0.8563 0.9158; neighbours 1 O at 0.97 Å
H ×1 at 0.2033 0.1314 0.0915; neighbours 1 O at 0.97 Å
H ×1 at 0.6826 0.9474 0.0733; neighbours 1 O at 0.97 Å
H ×1 at 0.3187 0.0375 0.9350; neighbours 1 O at 0.97 Å
H ×1 at 0.4767 0.0988 0.3059; neighbours 1 O at 0.98 Å
H ×1 at 0.5219 0.9021 0.6963; neighbours 1 O at 0.98 Å
H ×1 at 0.6801 0.0471 0.2792; neighbours 1 O at 0.98 Å
H ×1 at 0.3194 0.9510 0.7251; neighbours 1 O at 0.98 Å
H ×1 at 0.2930 0.7374 0.4363; neighbours 1 O at 0.97 Å
H ×1 at 0.7102 0.2597 0.5791; neighbours 1 O at 0.98 Å
H ×1 at 0.2619 0.9262 0.4078; neighbours 1 O at 0.98 Å
H ×1 at 0.7405 0.0717 0.6077; neighbours 1 O at 0.98 Å
H ×1 at 0.0769 0.0036 0.6606; neighbours 1 O at 0.97 Å
H ×1 at 0.9203 0.9940 0.3451; neighbours 1 O at 0.97 Å
H ×1 at 0.0821 0.8356 0.7419; neighbours 1 O at 0.97 Å
H ×1 at 0.9134 0.1621 0.2625; neighbours 1 O at 0.97 Å
I ×1 at 0.0519 0.3300 0.4139; neighbours 6 O at 1.79–2.00 Å, 1 I at 3.13 Å
I ×1 at 0.9496 0.6653 0.5886; neighbours 6 O at 1.79–1.99 Å, 1 I at 3.13 Å
O ×1 at 0.2837 0.2997 0.3688; neighbours 1 I at 1.82 Å, 1 Na at 2.56 Å
O ×1 at 0.7170 0.6965 0.6349; neighbours 1 I at 1.83 Å, 1 Na at 2.63 Å
O ×1 at 0.0321 0.3085 0.2264; neighbours 1 I at 1.80 Å
O ×1 at 0.9702 0.6851 0.7766; neighbours 1 I at 1.80 Å
O ×1 at 0.7897 0.4100 0.4841; neighbours 1 H at 0.99 Å, 1 I at 1.97 Å, 1 Na at 2.66 Å
O ×1 at 0.2115 0.5860 0.5181; neighbours 1 H at 0.99 Å, 1 I at 1.97 Å, 1 Na at 2.66 Å
O ×1 at 0.9091 0.8774 0.5184; neighbours 1 I at 1.79 Å
O ×1 at 0.0901 0.1195 0.4872; neighbours 1 I at 1.79 Å
O ×1 at 0.0283 0.4118 0.6184; neighbours 2 I at 1.99 Å, 1 Na at 2.54 Å
O ×1 at 0.9720 0.5850 0.3845; neighbours 2 I at 1.99 Å, 1 Na at 2.52 Å
O ×1 at 0.4767 0.6162 0.8650; neighbours 2 H at 0.97–1.00 Å, 2 Na at 2.53–2.88 Å
O ×1 at 0.5204 0.4295 0.1044; neighbours 1 H at 0.96 Å, 2 Na at 2.33–2.44 Å
O ×1 at 0.8741 0.2916 0.8927; neighbours 2 H at 0.97 Å, 2 Na at 2.43–2.47 Å
O ×1 at 0.1174 0.7051 0.1033; neighbours 2 H at 0.97 Å, 2 Na at 2.41–2.44 Å
O ×1 at 0.2838 0.4479 0.8453; neighbours 2 H at 0.98 Å, 2 Na at 2.43–2.69 Å
O ×1 at 0.7224 0.5556 0.1457; neighbours 2 H at 0.97–1.01 Å, 2 Na at 2.39–2.73 Å
O ×1 at 0.7399 0.9650 0.9711; neighbours 2 H at 0.97 Å, 2 Na at 2.27–2.44 Å
O ×1 at 0.2576 0.0226 0.0366; neighbours 2 H at 0.97 Å, 2 Na at 2.29–2.43 Å
O ×1 at 0.5957 0.0004 0.2798; neighbours 2 H at 0.98 Å, 1 Na at 2.31 Å
O ×1 at 0.4025 0.9990 0.7252; neighbours 2 H at 0.98 Å, 1 Na at 2.30 Å
O ×1 at 0.3479 0.8072 0.3758; neighbours 2 H at 0.97 Å, 2 Na at 2.31–2.33 Å
O ×1 at 0.6550 0.1904 0.6403; neighbours 2 H at 0.98 Å, 2 Na at 2.33–2.37 Å
O ×1 at 0.1148 0.9283 0.7454; neighbours 2 H at 0.97 Å, 1 Na at 2.32 Å
O ×1 at 0.8846 0.0669 0.2586; neighbours 2 H at 0.97 Å, 1 Na at 2.33 Å
Volume 583.9 Å³ per formula unit, formation energy -6491 kJ/mol

---

### Li2O2
Space group R-3m (No. 166), 6 atoms in the conventional cell
Cell: a = 2.630 Å, c = 8.113 Å
Li ×3 at 0.6667 0.3333 0.8333; neighbours 6 O at 2.03 Å
O ×3 at 0.0000 0.0000 0.0000; neighbours 6 Li at 2.03 Å
Volume 32.4 Å³ per formula unit, formation energy -433 kJ/mol